Crystal structures (calculated, ±0.04 eV/atom)

MgMn4O8
Space group Pm (No. 6), 13 atoms in the conventional cell
Cell: a = 5.231 Å, b = 2.845 Å, c = 9.021 Å, β = 91.41 °
Mg ×1 at 0.9293 0.0000 0.5774
Mn ×1 at 0.4336 0.5000 0.6563
Mn ×1 at 0.5623 0.0000 0.3462
Mn ×1 at 0.9198 0.0000 0.8799
Mn ×1 at 0.0808 0.5000 0.1406
O ×1 at 0.0517 0.5000 0.7540
O ×1 at 0.9395 0.0000 0.2432
O ×1 at 0.6303 0.0000 0.7429
O ×1 at 0.3976 0.5000 0.2478
O ×1 at 0.8014 0.5000 0.9954
O ×1 at 0.1967 0.0000 0.0126
O ×1 at 0.7235 0.5000 0.4718
O ×1 at 0.2917 0.0000 0.5389
Volume 134.2 Å³ per formula unit, formation energy -2.068 eV/atom

K3UC5O17
Space group P-1 (No. 2), 52 atoms in the conventional cell
Cell: a = 8.402 Å, b = 9.922 Å, c = 10.168 Å, α = 73.39 °, β = 68.36 °, γ = 85.80 °
K ×2 at 0.6332 0.6370 0.6368
K ×2 at 0.9226 0.1734 0.0759
K ×2 at 0.5725 0.9257 0.1792
U ×2 at 0.8578 0.2574 0.4565
C ×2 at 0.9014 0.5053 0.1617
C ×2 at 0.0651 0.5198 0.1943
C ×2 at 0.0463 0.1507 0.6956
C ×2 at 0.8594 0.0933 0.7834
C ×2 at 0.5381 0.0757 0.4510
O ×2 at 0.9440 0.1213 0.3689
O ×2 at 0.7684 0.3984 0.5348
O ×2 at 0.8113 0.3910 0.2424
O ×2 at 0.0879 0.4117 0.2911
O ×2 at 0.8671 0.5983 0.0685
O ×2 at 0.1573 0.6264 0.1317
O ×2 at 0.0742 0.2229 0.5628
O ×2 at 0.7647 0.1152 0.7074
O ×2 at 0.1519 0.1235 0.7564
O ×2 at 0.8150 0.0310 0.9162
O ×2 at 0.5805 0.1528 0.5151
O ×2 at 0.5490 0.1127 0.3213
O ×2 at 0.6833 0.7805 0.8604
O ×2 at 0.4459 0.1980 0.0461
O ×2 at 0.5592 0.6327 0.2687
O ×2 at 0.3870 0.3876 0.6329
O ×2 at 0.5254 0.4907 0.0499
Volume 377.3 Å³ per formula unit, formation energy -1.551 eV/atom